Relaxed crystal structures (calculated, from a machine-learned potential, ±0.03 eV/atom)

### Li2Fe2Si3O9
Space group P2_1/c (No. 14), 64 atoms in the conventional cell
Cell: a = 10.486 Å, b = 6.719 Å, c = 11.701 Å, β = 112.00 °
Li ×4; neighbours 4 O at 1.94–2.31 Å
Li ×4; neighbours 3 O at 1.88–2.03 Å
Fe ×4; neighbours 4 O at 1.95–2.07 Å
Fe ×4; neighbours 4 O at 1.94–2.11 Å
Si ×4; neighbours 4 O at 1.60–1.64 Å
Si ×4; neighbours 4 O at 1.60–1.64 Å
Si ×4; neighbours 4 O at 1.60–1.65 Å
O ×4; neighbours 1 Si at 1.62 Å, 1 Fe at 1.98 Å, 2 Li at 1.99–2.02 Å
O ×4; neighbours 1 Si at 1.60 Å, 1 Li at 1.94 Å, 1 Fe at 1.95 Å
O ×4; neighbours 1 Si at 1.63 Å, 2 Fe at 2.05–2.07 Å, 1 Li at 2.31 Å
O ×4; neighbours 2 Si at 1.64 Å
O ×4; neighbours 2 Si at 1.63 Å
O ×4; neighbours 2 Si at 1.63–1.65 Å
O ×4; neighbours 1 Si at 1.60 Å, 1 Li at 1.88 Å, 1 Fe at 1.94 Å
O ×4; neighbours 1 Si at 1.63 Å, 2 Fe at 2.01–2.11 Å, 1 Li at 2.03 Å
O ×4; neighbours 1 Si at 1.60 Å, 1 Li at 1.91 Å, 1 Fe at 1.97 Å
Volume 191.1 Å³ per formula unit, formation energy -2.570 eV/atom

---

### Y7Au2Te2
Space group Imm2 (No. 44), 22 atoms in the conventional cell
Cell: a = 4.017 Å, b = 15.465 Å, c = 9.678 Å
Y ×4; neighbours 2 Au at 2.92 Å, 3 Te at 3.08–3.15 Å, 10 Y at 3.58–4.41 Å
Y ×4; neighbours 3 Au at 2.91–3.15 Å, 1 Te at 3.15 Å, 10 Y at 3.55–4.02 Å
Y ×4; neighbours 3 Au at 2.96–3.79 Å, 2 Te at 3.11 Å, 11 Y at 3.55–4.33 Å
Y ×2; neighbours 3 Te at 3.20–3.31 Å, 12 Y at 3.67–4.41 Å, 2 Au at 3.76 Å
Te ×2; neighbours 8 Y at 3.15–3.20 Å
Te ×2; neighbours 7 Y at 3.08–3.31 Å
Au ×4; neighbours 9 Y at 2.91–3.79 Å
Volume 300.6 Å³ per formula unit, formation energy -0.950 eV/atom

---

### V2Si4O11
Space group P-1 (No. 2), 34 atoms in the conventional cell
Cell: a = 6.856 Å, b = 7.216 Å, c = 8.445 Å, α = 100.12 °, β = 101.20 °, γ = 104.91 °
V ×2; neighbours 6 O at 1.82–2.19 Å
V ×2; neighbours 6 O at 1.81–2.28 Å
Si ×2; neighbours 4 O at 1.59–1.63 Å
Si ×2; neighbours 4 O at 1.57–1.66 Å
Si ×2; neighbours 4 O at 1.57–1.67 Å
Si ×2; neighbours 4 O at 1.61–1.63 Å
O ×2; neighbours 1 Si at 1.59 Å, 1 V at 1.82 Å
O ×2; neighbours 2 Si at 1.59–1.62 Å
O ×2; neighbours 1 Si at 1.61 Å, 1 V at 1.81 Å
O ×2; neighbours 2 Si at 1.59–1.63 Å
O ×2; neighbours 2 Si at 1.57 Å
O ×2; neighbours 2 Si at 1.61 Å
O ×2; neighbours 1 Si at 1.67 Å, 3 V at 2.10–2.25 Å
O ×2; neighbours 1 Si at 1.63 Å, 2 V at 1.98–2.19 Å
O ×2; neighbours 1 Si at 1.62 Å, 2 V at 2.02–2.17 Å
O ×2; neighbours 2 Si at 1.61 Å
O ×2; neighbours 1 Si at 1.66 Å, 3 V at 2.07–2.28 Å
Volume 192.3 Å³ per formula unit, formation energy -2.903 eV/atom

---

### Na2Mg2Sn6Si3S9O48
Space group P1 (No. 1), 210 atoms in the conventional cell
Cell: a = 8.440 Å, b = 14.566 Å, c = 22.409 Å, α = 89.75 °, β = 89.87 °, γ = 89.97 °
Na: neighbours 5 to 7 O at 2.27–3.03 Å
Mg: neighbours 6 O at 1.86–2.22 Å
Si: neighbours 4 O at 1.56–1.67 Å
Sn: neighbours 6 O at 1.89–2.19 Å
S: neighbours 4 O at 1.43–1.52 Å
O: neighbours 0 to 1 Si at 1.56–1.67 Å, 0 to 1 Mg at 1.86–2.22 Å, 0 to 1 Na at 2.27–3.03 Å, 0 to 1 Sn at 1.89–2.19 Å, 0 to 1 S at 1.43–1.52 Å
Volume 918.3 Å³ per formula unit, formation energy -1.949 eV/atom